## Crystal structures of BaTeO4 (calculated, ±0.9 kcal/mol)

a) P2_1/c, 105.3 Å³ per formula unit, relative energy 14.0 kcal/mol; a = 6.096 Å, b = 7.706 Å, c = 8.970 Å, β = 91.3 °
   Ba (0.826, 0.328, 0.193): 9 O at 2.70–3.19 Å
   Te (0.708, 0.688, 0.546): 4 O at 1.81 Å
   O (0.927, 0.847, 0.568): 1 Te at 1.82 Å, 3 Ba at 2.82–2.92 Å
   O (0.735, 0.612, 0.356): 1 Te at 1.81 Å, 2 Ba at 2.70–3.19 Å
   O (0.774, 0.522, 0.682): 1 Te at 1.81 Å, 2 Ba at 2.72–2.90 Å
   O (0.565, 0.222, 0.435): 1 Te at 1.81 Å, 2 Ba at 2.80–2.84 Å
b) Pbcn, 101.0 Å³ per formula unit, relative energy 0.0 kcal/mol; a = 5.936 Å, b = 13.562 Å, c = 5.021 Å
   Ba (0.000, 0.164, 0.750): 8 O at 2.64–3.49 Å
   Te (0.000, 0.433, 0.750): 6 O at 1.84–2.00 Å
   O (0.208, 0.339, 0.854): 1 Te at 1.84 Å, 3 Ba at 2.64–3.49 Å
   O (0.174, 0.460, 0.427): 2 Te at 1.96–2.00 Å, 1 Ba at 2.71 Å


## Reactions of solids, 0 K

BaTe + Lu2Te3 = BaLu2Te4   -0.33 ± 0.2 eV
2 MnTe + CaTe = CaMn2Te3   0.23 ± 0.18 eV
V2O5 + 3 PbO = Pb3V2O8   -1.76 ± 0.2 eV
2 BaO + 3 Fe2O3 = Ba2Fe6O11   -1.84 ± 0.3 eV
PbBr2 + 4 CsBr = Cs4PbBr6   -0.26 ± 0.08 eV
XeF4 + SbF3 = XeSbF7   -3.67 ± 0.07 eV
NaCl + DyCl3 = NaDyCl4   -0.06 ± 0.04 eV
2 Nb2O5 + 5 EuO = Eu5Nb4O15   -6.62 ± 0.4 eV


BaTe + CdI2 ⟶ BaI2 + CdTe
Formation energies (kcal/mol): BaTe -96.9; CdI2 -49.1; BaI2 -145.8; CdTe -24.5.
ΔE = 1×(-145.8) + 1×(-24.5) − 1×(-96.9) − 1×(-49.1) ≈ -24 ± 3 kcal/mol

2 CaO + ZrS2 ⟶ 2 CaS + ZrO2
Formation energies (kcal/mol): CaO -152; ZrS2 -121; CaS -114; ZrO2 -263.
ΔE = 2×(-114) + 1×(-263) − 2×(-152) − 1×(-121) = -66 ± 4 kcal/mol

3 NaBr + LaI3 ⟶ 3 NaI + LaBr3
Formation energies (kcal/mol): NaBr -84.9; LaI3 -160.9; NaI -69.3; LaBr3 -211.5.
ΔE = 3×(-69.3) + 1×(-211.5) − 3×(-84.9) − 1×(-160.9) ≈ -4 ± 1.7 kcal/mol

4 YN + 3 HfO2 ⟶ 2 Y2O3 + Hf3N4
Formation energies (kcal/mol): YN -88.9; HfO2 -268.2; Y2O3 -459.8; Hf3N4 -284.7.
ΔE = 2×(-459.8) + 1×(-284.7) − 4×(-88.9) − 3×(-268.2) ≈ -44 ± 13 kcal/mol

Mg3N2 + Al2S3 ⟶ 3 MgS + 2 AlN
Formation energies (kcal/mol): Mg3N2 -105; Al2S3 -153; MgS -81; AlN -75.
ΔE = 3×(-81) + 2×(-75) − 1×(-105) − 1×(-153) = -135 ± 8 kcal/mol

2 Cd3N2 + 3 ZrCl4 ⟶ 6 CdCl2 + Zr3N4
Formation energies (kcal/mol): Cd3N2 55; ZrCl4 -236; CdCl2 -94; Zr3N4 -272.
ΔE = 6×(-94) + 1×(-272) − 2×(55) − 3×(-236) = -238 ± 20 kcal/mol